# Relaxed crystal structure (calculated, ±0.03 eV per atom)

KTmF4
Space group P3_2 (No. 145), 108 atoms in the conventional cell
Cell: a = 13.895 Å, c = 10.084 Å
K ×3 at 0.7122 0.1132 0.0151; neighbours 8 F at 2.59–2.87 Å
K ×3 at 0.7305 0.6153 0.9877; neighbours 8 F at 2.51–3.02 Å
K ×3 at 0.4015 0.4584 0.0115; neighbours 8 F at 2.54–2.92 Å
K ×3 at 0.3731 0.9373 0.9834; neighbours 8 F at 2.56–2.98 Å
K ×3 at 0.0582 0.2669 0.9812; neighbours 8 F at 2.55–2.85 Å
K ×3 at 0.0511 0.7687 0.0102; neighbours 8 F at 2.58–3.02 Å
Tm ×3 at 0.9072 0.4404 0.9960; neighbours 7 F at 2.12–2.27 Å
Tm ×3 at 0.2173 0.6000 0.9840; neighbours 7 F at 2.18–2.24 Å
Tm ×3 at 0.2402 0.1279 0.0058; neighbours 7 F at 2.12–2.26 Å
Tm ×3 at 0.5500 0.2743 0.9901; neighbours 7 F at 2.18–2.24 Å
Tm ×3 at 0.5746 0.7881 0.9893; neighbours 7 F at 2.12–2.26 Å
Tm ×3 at 0.8840 0.9468 0.0120; neighbours 7 F at 2.18–2.24 Å
F ×3 at 0.8638 0.3965 0.7794; neighbours 2 Tm at 2.19–2.27 Å, 2 K at 2.84 Å
F ×3 at 0.8573 0.4543 0.2036; neighbours 2 Tm at 2.18–2.24 Å, 2 K at 2.86–3.02 Å
F ×3 at 0.2850 0.7393 0.1288; neighbours 2 Tm at 2.22 Å, 1 K at 2.80 Å
F ×3 at 0.2685 0.6040 0.3182; neighbours 2 Tm at 2.18–2.20 Å, 1 K at 2.92 Å
F ×3 at 0.2002 0.1311 0.2216; neighbours 2 Tm at 2.20–2.25 Å, 2 K at 2.84 Å
F ×3 at 0.1868 0.0648 0.7976; neighbours 2 Tm at 2.18–2.25 Å, 2 K at 2.87–3.02 Å
F ×3 at 0.5998 0.2736 0.3269; neighbours 2 Tm at 2.18–2.20 Å, 1 K at 2.87 Å
F ×3 at 0.6257 0.4121 0.1362; neighbours 2 Tm at 2.22 Å, 1 K at 2.87 Å
F ×3 at 0.5188 0.7960 0.1967; neighbours 2 Tm at 2.18–2.25 Å, 2 K at 2.91–2.98 Å
F ×3 at 0.5347 0.7442 0.7729; neighbours 2 Tm at 2.20–2.26 Å, 2 K at 2.80–2.88 Å
F ×3 at 0.9226 0.0411 0.2017; neighbours 2 Tm at 2.22 Å, 1 K at 2.85 Å
F ×3 at 0.0100 0.9391 0.3418; neighbours 2 Tm at 2.19–2.21 Å, 1 K at 2.76 Å
F ×3 at 0.7068 0.6070 0.7338; neighbours 1 Tm at 2.12 Å, 3 K at 2.55–2.61 Å
F ×3 at 0.7500 0.6105 0.2432; neighbours 2 Tm at 2.22 Å, 2 K at 2.59–2.80 Å
F ×3 at 0.6888 0.1111 0.2720; neighbours 1 Tm at 2.13 Å, 3 K at 2.55–2.61 Å
F ×3 at 0.4019 0.2611 0.0946; neighbours 2 Tm at 2.24–2.26 Å, 2 K at 2.59–2.87 Å
F ×3 at 0.3989 0.9395 0.2357; neighbours 2 Tm at 2.22 Å, 2 K at 2.57–2.78 Å
F ×3 at 0.3541 0.9301 0.7305; neighbours 1 Tm at 2.12 Å, 3 K at 2.51–2.58 Å
F ×3 at 0.0650 0.5776 0.0871; neighbours 2 Tm at 2.23–2.26 Å, 2 K at 2.62–2.86 Å
F ×3 at 0.3733 0.4525 0.2689; neighbours 1 Tm at 2.13 Å, 3 K at 2.59–2.63 Å
F ×3 at 0.0287 0.7560 0.2643; neighbours 1 Tm at 2.12 Å, 3 K at 2.54–2.59 Å
F ×3 at 0.7235 0.9249 0.0893; neighbours 2 Tm at 2.23 Å, 2 K at 2.59–2.80 Å
F ×3 at 0.0801 0.2639 0.2372; neighbours 2 Tm at 2.23–2.25 Å, 2 K at 2.60–2.88 Å
F ×3 at 0.0329 0.2438 0.7248; neighbours 1 Tm at 2.13 Å, 3 K at 2.58–2.61 Å
Volume 93.7 Å³ per formula unit, formation energy −23.89 eV per formula unit
Same arrangement of atoms: KYF4